Relaxed crystal structure (computed, from a machine-learned potential, ±0.05 eV/atom)

### KCr3H6S2O14
Space group R-3m (No. 166), 78 atoms in the conventional cell
Cell: a = 7.201 Å, c = 17.041 Å
K ×3 at 0.6667 0.3333 0.3333
Cr ×9 at 0.6667 0.8333 0.8333
H ×18 at 0.4689 0.9378 0.2226
S ×6 at 0.3333 0.6667 0.3606
O ×6 at 0.3333 0.6667 0.0581
O ×18 at 0.2214 0.7786 0.9438
O ×18 at 0.1276 0.8724 0.1355
Volume 255.1 Å³ per formula unit, formation energy -1.769 eV/atom
Same arrangement of atoms: KFe3H6S2O14, NaFe3H6S2O14, NaV3H6S2O14